X4Au2O9, X = La, Nd, Sm, Eu and Gd, space group Pbcn (No. 60) (calculated, machine-learned potential, ±0.7 kcal/mol per atom)

La4Au2O9: a 12.080 Å; b 6.294 Å; c 12.072 Å; volume per formula unit 229.5 Å³; energy of formation -913 kcal/mol. Nd4Au2O9: a 11.872 Å; b 6.084 Å; c 11.852 Å; volume per formula unit 214.0 Å³; energy of formation -916 kcal/mol. Sm4Au2O9: a 11.783 Å; b 5.998 Å; c 11.762 Å; volume per formula unit 207.8 Å³; energy of formation -918 kcal/mol. Eu4Au2O9: a 11.760 Å; b 5.960 Å; c 11.731 Å; volume per formula unit 205.6 Å³; energy of formation -837 kcal/mol. Gd4Au2O9: a 11.718 Å; b 5.921 Å; c 11.705 Å; volume per formula unit 203.0 Å³; energy of formation -924 kcal/mol.

Reaction energies between solids at 0 K

Au2O3 + 2 Bi2O3 = Bi4Au2O9   −71 ± 20 kJ/mol
Cr2Se3 + 3 Tb2Se3 = 2 Tb3CrSe6   −23 ± 60 kJ/mol